# Polymorphs of BaSi2 (calculated, from a machine-learned potential, ±0.5 kcal/mol)

1) P6/mmm, 73.4 Å³ per formula unit, relative energy 3.1 kcal/mol
   Ba: 12 Si at 3.45 Å, 8 Ba at 4.11–5.01 Å
   Si: 3 Si at 2.37 Å, 6 Ba at 3.45 Å

2) Pnma, 85.1 Å³ per formula unit, relative energy 0.3 kcal/mol
   Ba: 11 Si at 3.41–3.75 Å, 8 Ba at 4.33–4.90 Å
   Ba: 9 Si at 3.35–3.59 Å, 8 Ba at 4.33–4.87 Å
   Si: 3 Si at 2.39–2.41 Å, 5 Ba at 3.39–3.50 Å
   Si: 3 Si at 2.39–2.43 Å, 5 Ba at 3.35–3.52 Å
   Si: 3 Si at 2.41–2.43 Å, 5 Ba at 3.36–3.75 Å

3) P-3m1, 74.8 Å³ per formula unit, relative energy 0.7 kcal/mol
   Ba: 12 Si at 3.27–3.80 Å, 8 Ba at 4.04–5.30 Å
   Si: 3 Si at 2.44 Å, 6 Ba at 3.27–3.80 Å

4) P4_332, 74.7 Å³ per formula unit, relative energy 0.0 kcal/mol
   Ba: 14 Si at 3.36–3.90 Å, 6 Ba at 4.09 Å
   Si: 3 Si at 2.44 Å, 7 Ba at 3.36–3.90 Å